Crystal structures (computed, machine-learned potential, ±3 kJ/mol per atom)

KNaEuNbO5
Space group P4/nmm (No. 129), 18 atoms in the conventional cell, origin choice 2
Cell: a = 5.650 Å, c = 8.190 Å
K ×2 at 0.2500 0.7500 0.0000; neighbours 12 O at 2.84–3.38 Å
Na ×2 at 0.7500 0.7500 0.2413; neighbours 5 O at 2.27 Å
Eu ×2 at 0.7500 0.2500 0.5000; neighbours 8 O at 2.43 Å
Nb ×2 at 0.2500 0.2500 0.2601; neighbours 5 O at 1.84–1.95 Å
O ×2 at 0.7500 0.7500 0.9641; neighbours 1 Nb at 1.84 Å, 1 Na at 2.27 Å, 4 K at 2.84 Å
O ×8 at 0.9821 0.9821 0.6678; neighbours 1 Nb at 1.95 Å, 1 Na at 2.27 Å, 2 Eu at 2.43 Å, 2 K at 3.38 Å
Volume 130.7 Å³ per formula unit, formation energy -2457 kJ/mol
Same arrangement of atoms: KNaLaTaO5, KNaNdNbO5, KNaEuTaO5, KNaPrNbO5

K2Na2Eu4Nb2O13
Space group C2/c (No. 15), 92 atoms in the conventional cell
Cell: a = 23.992 Å, b = 5.628 Å, c = 11.141 Å, β = 116.52 °
K ×8 at 0.2507 0.0521 0.3668; neighbours 10 O at 2.79–3.24 Å
Na ×8 at 0.1587 0.0373 0.0228; neighbours 5 O at 2.25–2.29 Å
Eu ×8 at 0.4374 0.0439 0.5513; neighbours 7 O at 2.34–2.43 Å
Eu ×8 at 0.0625 0.0350 0.1730; neighbours 7 O at 2.32–2.53 Å
Nb ×8 at 0.3491 0.0336 0.2178; neighbours 5 O at 1.83–1.97 Å
O ×8 at 0.3680 0.2753 0.3591; neighbours 1 Nb at 1.97 Å, 1 Na at 2.25 Å, 2 Eu at 2.36–2.42 Å, 2 K at 3.12–3.24 Å
O ×8 at 0.3658 0.2268 0.6238; neighbours 1 Nb at 1.94 Å, 1 Na at 2.28 Å, 2 Eu at 2.43–2.53 Å, 2 K at 3.10–3.12 Å
O ×8 at 0.1303 0.3095 0.1372; neighbours 1 Nb at 1.93 Å, 1 Na at 2.28 Å, 2 Eu at 2.40 Å, 2 K at 3.18–3.22 Å
O ×8 at 0.2645 0.0630 0.1233; neighbours 1 Nb at 1.83 Å, 1 Na at 2.28 Å, 4 K at 2.79–2.91 Å
O ×4 at 0.5000 0.7423 0.2500; neighbours 4 Eu at 2.34–2.37 Å
O ×8 at 0.3994 0.7694 0.6598; neighbours 1 Nb at 1.95 Å, 1 Na at 2.29 Å, 2 Eu at 2.38 Å
O ×8 at 0.0009 0.7510 0.4771; neighbours 4 Eu at 2.32–2.35 Å
Volume 336.5 Å³ per formula unit, formation energy -6590 kJ/mol

K2Na2Eu4Ta2O13
Space group C2/c (No. 15), 92 atoms in the conventional cell
Cell: a = 24.021 Å, b = 5.632 Å, c = 11.150 Å, β = 116.49 °
K ×8 at 0.2506 0.9487 0.8672; neighbours 10 O at 2.79–3.24 Å
Na ×8 at 0.1589 0.9632 0.5232; neighbours 5 O at 2.25–2.30 Å
Eu ×8 at 0.4375 0.9561 0.0514; neighbours 7 O at 2.34–2.43 Å
Eu ×8 at 0.0624 0.9650 0.6729; neighbours 7 O at 2.32–2.53 Å
Ta ×8 at 0.3494 0.9666 0.7183; neighbours 5 O at 1.84–1.97 Å
O ×8 at 0.3681 0.7247 0.8590; neighbours 1 Ta at 1.97 Å, 1 Na at 2.25 Å, 2 Eu at 2.36–2.43 Å, 2 K at 3.13–3.24 Å
O ×8 at 0.3660 0.7732 0.1239; neighbours 1 Ta at 1.95 Å, 1 Na at 2.28 Å, 2 Eu at 2.43–2.53 Å, 2 K at 3.11–3.13 Å
O ×8 at 0.1300 0.6905 0.6369; neighbours 1 Ta at 1.93 Å, 1 Na at 2.29 Å, 2 Eu at 2.40 Å, 2 K at 3.19–3.23 Å
O ×8 at 0.2645 0.9376 0.6237; neighbours 1 Ta at 1.84 Å, 1 Na at 2.27 Å, 4 K at 2.79–2.91 Å
O ×4 at 0.0000 0.7576 0.7500; neighbours 4 Eu at 2.34–2.37 Å
O ×8 at 0.3993 0.2308 0.1596; neighbours 1 Ta at 1.95 Å, 1 Na at 2.30 Å, 2 Eu at 2.38 Å
O ×8 at 0.0008 0.2491 0.9770; neighbours 4 Eu at 2.32–2.35 Å
Volume 337.5 Å³ per formula unit, formation energy -6725 kJ/mol

KEuNb4O12
Space group Pm (No. 6), 18 atoms in the conventional cell
Cell: a = 5.537 Å, b = 7.731 Å, c = 5.631 Å, β = 90.16 °
K ×1 at 0.0047 0.5000 0.0048; neighbours 12 O at 2.57–3.22 Å
Eu ×1 at 0.4966 0.0000 0.4500; neighbours 11 O at 2.29–3.22 Å
Nb ×2 at 0.0046 0.2521 0.4792; neighbours 6 O at 1.87–2.15 Å
Nb ×2 at 0.4978 0.7496 0.9692; neighbours 6 O at 1.83–2.17 Å
O ×2 at 0.2284 0.2582 0.7812; neighbours 2 Nb at 1.83–2.10 Å, 1 K at 2.57 Å, 1 Eu at 3.11 Å
O ×2 at 0.7634 0.2176 0.2497; neighbours 2 Nb at 1.87–2.17 Å, 1 Eu at 2.51 Å, 1 K at 2.91 Å
O ×2 at 0.7144 0.2021 0.7229; neighbours 2 Nb at 1.87–2.15 Å, 1 Eu at 2.50 Å, 1 K at 3.22 Å
O ×2 at 0.2786 0.2635 0.2878; neighbours 2 Nb at 1.87–2.17 Å, 1 Eu at 2.54 Å, 1 K at 2.86 Å
O ×1 at 0.9622 0.5000 0.5192; neighbours 2 Nb at 1.94 Å, 2 K at 2.74–2.91 Å
O ×1 at 0.0750 0.0000 0.5139; neighbours 2 Nb at 2.00 Å, 2 Eu at 2.36–3.22 Å
O ×1 at 0.5404 0.5000 0.0002; neighbours 2 Nb at 1.95 Å, 2 K at 2.57–2.97 Å
O ×1 at 0.4576 0.0000 0.0442; neighbours 2 Nb at 1.99 Å, 1 Eu at 2.29 Å
Volume 241.0 Å³ per formula unit, formation energy -5012 kJ/mol

* * *

Crystal structure (±1.2 kcal/mol per atom)

### K3EuH2Si3O10
Space group Pnma (No. 62), 76 atoms in the conventional cell
Cell: a = 13.205 Å, b = 13.505 Å, c = 5.913 Å
Eu ×4 at 0.0432 0.7500 0.0829; neighbours 6 O at 2.25–2.36 Å
K ×4 at 0.1263 0.2500 0.4250; neighbours 11 O at 2.62–3.27 Å
K ×8 at 0.1370 0.0184 0.0861; neighbours 8 O at 2.71–3.24 Å
Si ×8 at 0.0994 0.6011 0.5856; neighbours 4 O at 1.60–1.67 Å
Si ×4 at 0.2472 0.2500 0.9236; neighbours 4 O at 1.59–1.66 Å
H ×8 at 0.0746 0.4381 0.6086; neighbours 1 O at 0.99 Å
O ×8 at 0.0318 0.6282 0.3675; neighbours 1 Si at 1.61 Å, 1 Eu at 2.36 Å, 2 K at 2.93 Å
O ×8 at 0.0437 0.6249 0.8196; neighbours 1 Si at 1.60 Å, 1 Eu at 2.30 Å, 3 K at 2.78–3.16 Å
O ×4 at 0.1270 0.2500 0.9431; neighbours 1 Si at 1.59 Å, 1 Eu at 2.25 Å, 4 K at 2.85–3.24 Å
O ×8 at 0.1335 0.0179 0.5809; neighbours 1 H at 0.99 Å, 1 Si at 1.67 Å, 4 K at 2.93–3.27 Å
O ×4 at 0.2092 0.7500 0.1727; neighbours 1 Si at 1.59 Å, 1 Eu at 2.25 Å, 1 K at 2.62 Å
O ×8 at 0.2115 0.6534 0.5690; neighbours 2 Si at 1.64 Å, 2 K at 2.71–3.27 Å
Volume 263.6 Å³ per formula unit, formation energy -1196 kcal/mol